# Crystal structure (computed, from a machine-learned potential, ±0.03 eV per atom)

MgEr5Mo2O12
Space group P1 (No. 1), 20 atoms in the conventional cell
Cell: a = 5.736 Å, b = 6.349 Å, c = 7.884 Å, α = 105.14 °, β = 97.11 °, γ = 109.61 °
Er ×1 at 0.3198 0.6372 0.6368; neighbours 7 O at 2.19–2.54 Å
Er ×1 at 0.6894 0.3910 0.3247; neighbours 6 O at 2.20–2.30 Å
Er ×1 at 0.2649 0.6611 0.2124; neighbours 7 O at 2.17–2.69 Å
Er ×1 at 0.7362 0.3489 0.7943; neighbours 7 O at 2.16–2.70 Å
Er ×1 at 0.9593 0.9969 0.4835; neighbours 7 O at 2.19–3.18 Å
Mg ×1 at 0.2761 0.3684 0.8638; neighbours 5 O at 1.92–2.12 Å
Mo ×1 at 0.7956 0.9889 0.0047; neighbours 6 O at 1.97–2.16 Å, 1 Mo at 2.43 Å
Mo ×1 at 0.2190 0.9931 0.9979; neighbours 6 O at 2.06–2.17 Å, 1 Mo at 2.43 Å
O ×1 at 0.8885 0.3421 0.0962; neighbours 1 Mo at 2.02 Å, 3 Er at 2.26–2.45 Å
O ×1 at 0.3835 0.3588 0.1018; neighbours 1 Mg at 1.92 Å, 1 Mo at 2.07 Å, 2 Er at 2.24 Å
O ×1 at 0.1363 0.6206 0.9000; neighbours 1 Mg at 1.99 Å, 1 Mo at 2.15 Å, 3 Er at 2.25–2.45 Å
O ×1 at 0.6173 0.6472 0.8791; neighbours 1 Mo at 1.97 Å, 1 Mg at 2.12 Å, 2 Er at 2.19–2.37 Å
O ×1 at 0.0735 0.6942 0.4331; neighbours 4 Er at 2.17–2.26 Å
O ×1 at 0.5717 0.6967 0.4426; neighbours 4 Er at 2.25–2.31 Å
O ×1 at 0.8754 0.3166 0.5510; neighbours 4 Er at 2.16–2.54 Å
O ×1 at 0.3443 0.2803 0.6150; neighbours 1 Mg at 2.02 Å, 3 Er at 2.23–2.34 Å
O ×1 at 0.0252 0.9567 0.1980; neighbours 2 Mo at 1.99–2.06 Å, 2 Er at 2.29–2.69 Å
O ×1 at 0.9808 0.0544 0.8019; neighbours 1 Mg at 2.03 Å, 2 Mo at 2.08–2.13 Å, 2 Er at 2.42–2.70 Å
O ×1 at 0.5337 0.9891 0.1802; neighbours 2 Mo at 2.16 Å, 3 Er at 2.24–3.18 Å
O ×1 at 0.4865 0.0096 0.8310; neighbours 2 Mo at 2.14–2.16 Å, 2 Er at 2.25 Å
Volume 253.9 Å³ per formula unit, formation energy -64.03 eV per formula unit